Crystal structure (calculated, ±0.03 eV per atom)

### SrI2O6
Space group P2_12_12_1 (No. 19), 36 atoms in the conventional cell
Cell: a = 5.963 Å, b = 6.015 Å, c = 17.799 Å
Sr ×4 at 0.7089 0.1878 0.5972; neighbours 7 O at 2.47–2.62 Å
I ×4 at 0.9512 0.1494 0.9233; neighbours 3 O at 1.81 Å
I ×4 at 0.2496 0.2242 0.7136; neighbours 3 O at 1.81–1.82 Å
O ×4 at 0.1115 0.0421 0.8444; neighbours 1 I at 1.82 Å, 1 Sr at 2.60 Å
O ×4 at 0.0379 0.0437 0.6742; neighbours 1 I at 1.81 Å, 1 Sr at 2.55 Å
O ×4 at 0.4858 0.0365 0.7129; neighbours 1 I at 1.81 Å, 1 Sr at 2.62 Å
O ×4 at 0.4791 0.0806 0.4846; neighbours 1 I at 1.81 Å, 2 Sr at 2.51–2.58 Å
O ×4 at 0.8356 0.1276 0.3708; neighbours 1 I at 1.82 Å, 1 Sr at 2.55 Å
O ×4 at 0.6535 0.1582 0.0382; neighbours 1 I at 1.81 Å, 1 Sr at 2.47 Å
Volume 159.6 Å³ per formula unit, formation energy -10.47 eV per formula unit


Crystal structures

### Sr4I6O
Space group P6_3mc (No. 186), 22 atoms in the conventional cell
Cell: a = 10.403 Å, c = 8.039 Å
Sr ×6; neighbours 1 O at 2.42 Å, 7 I at 3.30–3.55 Å
Sr ×2; neighbours 1 O at 2.38 Å, 9 I at 3.40–3.97 Å
I ×6; neighbours 6 Sr at 3.39–3.97 Å
I ×6; neighbours 4 Sr at 3.30–3.58 Å
O ×2; neighbours 4 Sr at 2.38–2.42 Å
Volume 376.7 Å³ per formula unit, formation energy -24.26 eV per formula unit

### SrIO
Space group Pnma (No. 62), 12 atoms in the conventional cell
Cell: a = 8.074 Å, b = 4.597 Å, c = 8.984 Å
Sr ×4; neighbours 3 O at 2.44–2.49 Å, 6 I at 3.40–3.75 Å
I ×4; neighbours 6 Sr at 3.40–3.75 Å
O ×4; neighbours 3 Sr at 2.44–2.49 Å
Volume 83.4 Å³ per formula unit, formation energy -5.30 eV per formula unit

### Sr2I2O
Space group Ibam (No. 72), 20 atoms in the conventional cell
Cell: a = 7.365 Å, b = 12.956 Å, c = 6.473 Å
Sr ×8; neighbours 2 O at 2.37 Å, 6 I at 3.36–3.95 Å
I ×8; neighbours 6 Sr at 3.36–3.95 Å
O ×4; neighbours 4 Sr at 2.37 Å
Volume 154.4 Å³ per formula unit, formation energy -12.20 eV per formula unit